Relaxed crystal structures (computed, ±0.03 eV/atom)

MgLa4MnO8
Space group P-1 (No. 2), 14 atoms in the conventional cell
Cell: a = 5.823 Å, b = 6.526 Å, c = 6.553 Å, α = 83.63 °, β = 85.20 °, γ = 75.72 °
La ×2 at 0.4770 0.1585 0.2176; neighbours 6 O at 2.39–2.53 Å
La ×2 at 0.0373 0.7539 0.3886; neighbours 6 O at 2.30–2.67 Å
Mg ×1 at 0.0000 0.5000 0.0000; neighbours 6 O at 2.10–2.45 Å
Mn ×1 at 0.0000 0.0000 0.0000; neighbours 4 O at 1.91–1.95 Å
O ×2 at 0.2430 0.1545 0.9112; neighbours 1 Mn at 1.95 Å, 1 Mg at 2.45 Å, 3 La at 2.46–2.58 Å
O ×2 at 0.7827 0.2721 0.9993; neighbours 1 Mn at 1.91 Å, 1 Mg at 2.18 Å, 2 La at 2.40–2.67 Å
O ×2 at 0.1100 0.4036 0.3001; neighbours 1 Mg at 2.10 Å, 3 La at 2.35–2.39 Å
O ×2 at 0.2780 0.9486 0.4924; neighbours 4 La at 2.30–2.52 Å
Volume 239.4 Å³ per formula unit, formation energy -3.126 eV/atom

MgLa2MnO6
Space group R-3 (No. 148), 30 atoms in the conventional cell
Cell: a = 5.496 Å, c = 13.191 Å
La ×6 at 0.3333 0.6667 0.4172; neighbours 12 O at 2.43–3.06 Å
Mg ×3 at 0.3333 0.6667 0.1667; neighbours 6 O at 2.02 Å
Mn ×3 at 0.6667 0.3333 0.3333; neighbours 6 O at 1.89 Å
O ×18 at 0.2172 0.8972 0.0813; neighbours 1 Mn at 1.89 Å, 1 Mg at 2.02 Å, 4 La at 2.43–3.06 Å
Volume 115.0 Å³ per formula unit, formation energy -3.197 eV/atom
Same arrangement of atoms: Ba2PrNbO6, Ba2PrSbO6, ZnLa2TiO6, Ba2BiSbO6

Sr2MgLa2MnO8
Space group Pmm2 (No. 25), 28 atoms in the conventional cell
Cell: a = 5.409 Å, b = 5.412 Å, c = 12.507 Å
Sr ×1 at 0.5000 0.0000 0.8567; neighbours 9 O at 2.38–2.73 Å
Sr ×1 at 0.0000 0.5000 0.1436; neighbours 9 O at 2.49–2.73 Å
Sr ×1 at 0.0000 0.0000 0.6412; neighbours 9 O at 2.52–2.72 Å
Sr ×1 at 0.0000 0.0000 0.3594; neighbours 9 O at 2.52–2.74 Å
La ×1 at 0.5000 0.0000 0.1375; neighbours 9 O at 2.33–2.74 Å
La ×1 at 0.0000 0.5000 0.8630; neighbours 9 O at 2.46–2.74 Å
La ×1 at 0.5000 0.5000 0.6410; neighbours 9 O at 2.33–2.72 Å
La ×1 at 0.5000 0.5000 0.3600; neighbours 9 O at 2.33–2.74 Å
Mg ×1 at 0.5000 0.5000 0.9999; neighbours 6 O at 1.97–2.17 Å
Mg ×1 at 0.5000 0.0000 0.5022; neighbours 6 O at 1.98–2.23 Å
Mn ×1 at 0.0000 0.0000 0.0000; neighbours 6 O at 1.86–1.98 Å
Mn ×1 at 0.0000 0.5000 0.4977; neighbours 6 O at 1.85–2.11 Å
O ×4 at 0.7536 0.2631 0.4989; neighbours 1 Mn at 1.85 Å, 1 Mg at 1.98 Å, 2 La at 2.56–2.59 Å, 2 Sr at 2.62–2.64 Å
O ×1 at 0.5000 0.0000 0.6665; neighbours 1 Mg at 2.06 Å, 3 Sr at 2.38–2.72 Å, 2 La at 2.72 Å
O ×1 at 0.5000 0.0000 0.3241; neighbours 1 Mg at 2.23 Å, 3 La at 2.33–2.74 Å, 2 Sr at 2.74 Å
O ×1 at 0.0000 0.5000 0.3430; neighbours 1 Mn at 1.94 Å, 3 Sr at 2.49–2.71 Å, 2 La at 2.71 Å
O ×1 at 0.0000 0.5000 0.6662; neighbours 1 Mn at 2.11 Å, 3 La at 2.46–2.72 Å, 2 Sr at 2.72 Å
O ×1 at 0.5000 0.5000 0.8273; neighbours 1 Mg at 2.16 Å, 3 La at 2.33–2.74 Å, 2 Sr at 2.73 Å
O ×1 at 0.5000 0.5000 0.1737; neighbours 1 Mg at 2.17 Å, 3 La at 2.33–2.74 Å, 2 Sr at 2.73 Å
O ×1 at 0.0000 0.0000 0.8428; neighbours 1 Mn at 1.97 Å, 3 Sr at 2.52–2.71 Å, 2 La at 2.72 Å
O ×1 at 0.0000 0.0000 0.1582; neighbours 1 Mn at 1.98 Å, 3 Sr at 2.52–2.71 Å, 2 La at 2.72 Å
O ×4 at 0.7588 0.2445 0.0001; neighbours 1 Mn at 1.86 Å, 1 Mg at 1.97 Å, 2 La at 2.56–2.58 Å, 2 Sr at 2.61–2.63 Å
Volume 183.1 Å³ per formula unit, formation energy -3.177 eV/atom